Relaxed crystal structures (calculated, machine-learned potential, ±3 kJ/mol per atom)

### MgFe4O4F4
Space group Pm (No. 6), 13 atoms in the conventional cell
Cell: a = 5.004 Å, b = 2.994 Å, c = 9.592 Å, β = 95.82 °
Mg ×1 at 0.9949 0.0000 0.2483; neighbours 2 F at 1.91 Å, 4 O at 2.07–2.10 Å
Fe ×1 at 0.0667 0.5000 0.9753; neighbours 3 O at 1.87–1.99 Å, 3 F at 2.06–2.20 Å
Fe ×1 at 0.9728 0.5000 0.5236; neighbours 2 O at 1.94–2.07 Å, 4 F at 2.08–2.24 Å
Fe ×1 at 0.4961 0.0000 0.2569; neighbours 4 O at 2.07–2.10 Å, 1 F at 2.19 Å
Fe ×1 at 0.4551 0.0000 0.7470; neighbours 3 O at 1.87–1.98 Å, 3 F at 2.09–2.13 Å
O ×1 at 0.2345 0.0000 0.9064; neighbours 3 Fe at 1.87–1.98 Å
O ×1 at 0.2350 0.5000 0.1719; neighbours 3 Fe at 1.99–2.10 Å, 2 Mg at 2.10 Å
O ×1 at 0.2793 0.5000 0.6643; neighbours 3 Fe at 1.87–1.94 Å
O ×1 at 0.7645 0.5000 0.3253; neighbours 2 Mg at 2.07 Å, 3 Fe at 2.07 Å
F ×1 at 0.2217 0.0000 0.4207; neighbours 1 Mg at 1.91 Å, 3 Fe at 2.19–2.24 Å
F ×1 at 0.7203 0.5000 0.8397; neighbours 3 Fe at 2.06–2.13 Å
F ×1 at 0.8109 0.0000 0.0639; neighbours 1 Mg at 1.91 Å, 2 Fe at 2.20 Å
F ×1 at 0.7482 0.0000 0.6067; neighbours 3 Fe at 2.08 Å
Volume 143.0 Å³ per formula unit, formation energy -2710 kJ/mol

### MgFe6O10F2
Space group P1 (No. 1), 19 atoms in the conventional cell
Cell: a = 5.525 Å, b = 5.828 Å, c = 6.956 Å, α = 72.39 °, β = 73.62 °, γ = 83.03 °
Mg ×1 at 0.3393 0.8497 0.6720; neighbours 2 F at 1.94–2.03 Å, 4 O at 1.99–2.10 Å
Fe ×1 at 0.7173 0.6136 0.8471; neighbours 5 O at 1.81–1.96 Å
Fe ×1 at 0.2826 0.3877 0.6564; neighbours 5 O at 1.90–2.05 Å
Fe ×1 at 0.7417 0.5994 0.3247; neighbours 5 O at 1.85–1.98 Å
Fe ×1 at 0.3387 0.3502 0.1563; neighbours 5 O at 1.93–1.99 Å, 1 F at 2.15 Å
Fe ×1 at 0.9581 0.0321 0.4816; neighbours 4 O at 1.87–2.22 Å, 2 F at 1.93–2.03 Å
Fe ×1 at 0.9493 0.0479 0.0013; neighbours 5 O at 1.84–1.90 Å
O ×1 at 0.0415 0.6622 0.6657; neighbours 3 Fe at 1.87–2.22 Å, 1 Mg at 2.10 Å
O ×1 at 0.8992 0.9021 0.2834; neighbours 3 Fe at 1.84–1.97 Å
O ×1 at 0.2186 0.2306 0.9624; neighbours 3 Fe at 1.84–1.99 Å
O ×1 at 0.5872 0.5781 0.6236; neighbours 3 Fe at 1.96–2.05 Å, 1 Mg at 2.01 Å
O ×1 at 0.8033 0.7617 0.0218; neighbours 3 Fe at 1.87–1.98 Å
O ×1 at 0.4403 0.4429 0.3672; neighbours 3 Fe at 1.90–1.94 Å
O ×1 at 0.0766 0.1088 0.7075; neighbours 3 Fe at 1.90–2.04 Å, 1 Mg at 1.99 Å
O ×1 at 0.9890 0.3541 0.3242; neighbours 3 Fe at 1.85–1.96 Å
O ×1 at 0.3861 0.6683 0.9614; neighbours 2 Fe at 1.81–1.93 Å, 1 Mg at 2.04 Å
O ×1 at 0.6953 0.2923 0.0081; neighbours 3 Fe at 1.87–1.99 Å
F ×1 at 0.3372 0.9953 0.3683; neighbours 1 Mg at 2.03 Å, 2 Fe at 2.03–2.15 Å
F ×1 at 0.6153 0.0396 0.6503; neighbours 1 Fe at 1.93 Å, 1 Mg at 1.94 Å
Volume 204.7 Å³ per formula unit, formation energy -3258 kJ/mol

### MgFe12O12F12
Space group Pm (No. 6), 37 atoms in the conventional cell
Cell: a = 9.483 Å, b = 3.067 Å, c = 14.125 Å, β = 95.68 °
Mg ×1 at 0.0031 0.0000 0.8362; neighbours 5 F at 1.96–2.01 Å, 1 O at 1.98 Å
Fe ×1 at 0.9543 0.5000 0.0224; neighbours 5 O at 1.90–2.13 Å, 1 F at 2.20 Å
Fe ×1 at 0.9776 0.5000 0.3297; neighbours 3 O at 1.90 Å, 3 F at 2.07–2.13 Å
Fe ×1 at 0.0414 0.5000 0.6445; neighbours 6 F at 1.96–2.14 Å
Fe ×1 at 0.7444 0.0000 0.1667; neighbours 3 O at 1.90 Å, 3 F at 2.04–2.13 Å
Fe ×1 at 0.7690 0.0000 0.4783; neighbours 3 O at 1.87–1.90 Å, 3 F at 2.04–2.16 Å
Fe ×1 at 0.6764 0.0000 0.8813; neighbours 3 O at 1.83 Å, 1 F at 1.98 Å
Fe ×1 at 0.5046 0.5000 0.3403; neighbours 3 O at 1.91 Å, 3 F at 2.04–2.09 Å
Fe ×1 at 0.4329 0.5000 0.0110; neighbours 4 O at 1.89–2.09 Å, 2 F at 2.12 Å
Fe ×1 at 0.5217 0.5000 0.6489; neighbours 3 O at 1.87–1.89 Å, 3 F at 2.05–2.26 Å
Fe ×1 at 0.2247 0.0000 0.1580; neighbours 3 O at 1.88–1.90 Å, 3 F at 2.09–2.14 Å
Fe ×1 at 0.2961 0.0000 0.4825; neighbours 3 O at 1.88–1.91 Å, 3 F at 2.06–2.17 Å
Fe ×1 at 0.3454 0.0000 0.8099; neighbours 3 O at 1.88 Å, 1 F at 2.15 Å
O ×1 at 0.8932 0.0000 0.2675; neighbours 3 Fe at 1.90 Å
O ×1 at 0.8636 0.0000 0.9312; neighbours 3 Fe at 1.84–2.13 Å, 1 Mg at 1.98 Å
O ×1 at 0.8042 0.5000 0.1017; neighbours 3 Fe at 1.90 Å
O ×1 at 0.8592 0.5000 0.4318; neighbours 3 Fe at 1.90 Å
O ×1 at 0.5936 0.5000 0.9198; neighbours 3 Fe at 1.83–2.09 Å
O ×1 at 0.6010 0.0000 0.3963; neighbours 3 Fe at 1.87–1.92 Å
O ×1 at 0.3574 0.0000 0.9434; neighbours 3 Fe at 1.88–1.91 Å
O ×1 at 0.4442 0.0000 0.5843; neighbours 3 Fe at 1.89 Å
O ×1 at 0.3110 0.5000 0.1090; neighbours 3 Fe at 1.89 Å
O ×1 at 0.3539 0.5000 0.4200; neighbours 3 Fe at 1.88–1.91 Å
O ×1 at 0.3992 0.5000 0.7448; neighbours 3 Fe at 1.87 Å
O ×1 at 0.0553 0.0000 0.0765; neighbours 3 Fe at 1.88–1.93 Å
F ×1 at 0.9248 0.0000 0.5890; neighbours 3 Fe at 2.00–2.04 Å
F ×1 at 0.9215 0.5000 0.7564; neighbours 2 Mg at 2.01 Å, 1 Fe at 2.04 Å
F ×1 at 0.6367 0.5000 0.2350; neighbours 3 Fe at 2.04–2.13 Å
F ×1 at 0.6881 0.5000 0.5666; neighbours 3 Fe at 2.05–2.16 Å
F ×1 at 0.5565 0.0000 0.0824; neighbours 3 Fe at 2.04–2.12 Å
F ×1 at 0.6463 0.0000 0.7402; neighbours 3 Fe at 1.98–2.26 Å
F ×1 at 0.3954 0.0000 0.2641; neighbours 3 Fe at 2.09 Å
F ×1 at 0.1417 0.5000 0.2429; neighbours 3 Fe at 2.07–2.14 Å
F ×1 at 0.0907 0.5000 0.9050; neighbours 2 Mg at 1.96 Å, 1 Fe at 2.20 Å
F ×1 at 0.1884 0.5000 0.5566; neighbours 3 Fe at 1.96–2.17 Å
F ×1 at 0.1028 0.0000 0.4014; neighbours 3 Fe at 2.06–2.13 Å
F ×1 at 0.1369 0.0000 0.7345; neighbours 1 Mg at 2.01 Å, 3 Fe at 2.14 Å
Volume 408.9 Å³ per formula unit, formation energy -7600 kJ/mol